Relaxed crystal structures (calculated, ±3 kJ/mol per atom)

Ba12Cl5F19
Space group P-62m (No. 189), 36 atoms in the conventional cell
Cell: a = 13.990 Å, c = 4.218 Å
Ba ×3 at 0.1778 0.0000 0.0000
Ba ×6 at 0.8341 0.3105 0.5000
Ba ×3 at 0.0000 0.6285 0.0000
Cl ×3 at 0.0000 0.8121 0.5000
Cl ×2 at 0.6667 0.3333 0.0000
F ×6 at 0.1818 0.3757 0.0000
F ×6 at 0.5136 0.8742 0.5000
F ×3 at 0.4396 0.0000 0.0000
F ×3 at 0.0000 0.2803 0.5000
F ×1 at 0.0000 0.0000 0.0000
Volume 715.0 Å³ per formula unit, formation energy -13764 kJ/mol

BaClF
Space group P4/nmm (No. 129), 6 atoms in the conventional cell, origin choice 2
Cell: a = 4.357 Å, c = 7.186 Å
Ba ×2 at 0.2500 0.2500 0.7945
Cl ×2 at 0.7500 0.7500 0.6481
F ×2 at 0.2500 0.7500 0.0000
Volume 68.2 Å³ per formula unit, formation energy -1060 kJ/mol
Same arrangement of atoms: BaHBr

BaMnPClO4F
Space group P2_1/c (No. 14), 36 atoms in the conventional cell
Cell: a = 7.213 Å, b = 8.561 Å, c = 8.890 Å, β = 107.56 °
Ba ×4 at 0.4582 0.7688 0.1157
Mn ×4 at 0.1133 0.9986 0.7746
P ×4 at 0.9476 0.7514 0.9881
Cl ×4 at 0.7325 0.0342 0.6722
O ×4 at 0.0888 0.6503 0.1129
O ×4 at 0.0826 0.8548 0.9277
O ×4 at 0.8131 0.6540 0.8547
O ×4 at 0.8164 0.8468 0.0606
F ×4 at 0.4076 0.9302 0.8448
Volume 130.8 Å³ per formula unit, formation energy -2447 kJ/mol